## Crystal structure (calculated, ±0.03 eV/atom)

Al2O3
Space group P1 (No. 1), 100 atoms in the conventional cell
Cell: a = 10.063 Å, b = 10.134 Å, c = 10.503 Å, α = 90.89 °, β = 93.55 °, γ = 96.81 °
Al: neighbours 4 to 6 O at 1.65–2.25 Å
O: neighbours 2 to 4 Al at 1.65–2.25 Å
Volume 53.1 Å³ per formula unit, formation energy -3.241 eV/atom